## Crystal structures (computed, ±5 kJ/mol per atom)

TmCoSi
Space group Pnma (No. 62), 12 atoms in the conventional cell
Cell: a = 6.714 Å, b = 4.090 Å, c = 7.041 Å
Tm ×4 at 0.9922 0.2500 0.1925; neighbours 6 Co at 2.82–3.28 Å, 6 Si at 2.86–3.17 Å, 6 Tm at 3.40–4.09 Å
Co ×4 at 0.1498 0.2500 0.5636; neighbours 4 Si at 2.37–2.55 Å, 6 Tm at 2.82–3.28 Å, 2 Co at 3.01 Å
Si ×4 at 0.2992 0.2500 0.8963; neighbours 4 Co at 2.37–2.55 Å, 6 Tm at 2.86–3.17 Å
Volume 48.3 Å³ per formula unit, formation energy -223 kJ/mol

---

CuDy2S2O12
Space group Pc (No. 7), 34 atoms in the conventional cell
Cell: a = 6.359 Å, b = 6.656 Å, c = 10.375 Å, β = 97.61 °
Dy ×2 at 0.0971 0.2627 0.3172; neighbours 9 O at 2.27–2.65 Å
Dy ×2 at 0.9076 0.7315 0.1653; neighbours 9 O at 2.24–2.56 Å
Cu ×2 at 0.9886 0.2474 0.0027; neighbours 4 O at 1.80–1.85 Å
S ×2 at 0.6489 0.0790 0.3737; neighbours 4 O at 1.43–1.52 Å
S ×2 at 0.3562 0.5762 0.1296; neighbours 4 O at 1.43–1.52 Å
O ×2 at 0.9120 0.3944 0.1350; neighbours 1 Cu at 1.80 Å, 2 Dy at 2.27 Å
O ×2 at 0.0742 0.9034 0.3693; neighbours 1 Cu at 1.85 Å, 2 Dy at 2.46–2.51 Å
O ×2 at 0.9346 0.4294 0.8737; neighbours 1 Cu at 1.80 Å, 2 Dy at 2.40 Å
O ×2 at 0.0550 0.9401 0.6258; neighbours 1 Cu at 1.80 Å, 2 Dy at 2.39–2.43 Å
O ×2 at 0.7636 0.0242 0.2606; neighbours 1 S at 1.51 Å, 2 Dy at 2.42–2.65 Å
O ×2 at 0.2607 0.5676 0.2539; neighbours 1 S at 1.50 Å, 2 Dy at 2.41–2.56 Å
O ×2 at 0.4466 0.1709 0.3247; neighbours 1 S at 1.45 Å, 1 Dy at 2.30 Å
O ×2 at 0.5580 0.6808 0.1544; neighbours 1 S at 1.45 Å, 1 Dy at 2.24 Å
O ×2 at 0.7960 0.2379 0.4405; neighbours 1 S at 1.52 Å, 2 Dy at 2.35–2.45 Å
O ×2 at 0.2026 0.7114 0.0447; neighbours 1 S at 1.52 Å, 2 Dy at 2.37–2.39 Å
O ×2 at 0.6328 0.9126 0.4593; neighbours 1 S at 1.43 Å
O ×2 at 0.3654 0.3830 0.0698; neighbours 1 S at 1.43 Å
Volume 217.6 Å³ per formula unit, formation energy -2981 kJ/mol